# Crystal structures (calculated, machine-learned potential, ±1.2 kcal/mol per atom)

Rb4B9Se9
Space group P-1 (No. 2), 44 atoms in the conventional cell
Cell: a = 10.353 Å, b = 10.394 Å, c = 10.801 Å, α = 90.90 °, β = 104.40 °, γ = 108.95 °
Rb ×2 at 0.3601 0.9966 0.6311; neighbours 8 Se at 3.46–3.87 Å
Rb ×2 at 0.3897 0.6288 0.8672; neighbours 8 Se at 3.44–3.93 Å
Rb ×2 at 0.2470 0.3713 0.5253; neighbours 8 Se at 3.40–3.75 Å
Rb ×2 at 0.1690 0.6157 0.2579; neighbours 9 Se at 3.55–4.12 Å
B ×2 at 0.8736 0.8604 0.9140; neighbours 5 B at 1.76 Å, 1 Se at 1.98 Å
B ×2 at 0.8779 0.0263 0.8747; neighbours 5 B at 1.77–1.79 Å, 1 Se at 2.00 Å
B ×2 at 0.8363 0.9679 0.0179; neighbours 5 B at 1.76 Å, 1 Se at 1.98 Å
B ×2 at 0.9400 0.8658 0.0826; neighbours 5 B at 1.77–1.79 Å, 1 Se at 1.99 Å
B ×2 at 0.0492 0.8622 0.9790; neighbours 5 B at 1.77 Å, 1 Se at 1.99 Å
B ×2 at 0.0108 0.9628 0.8527; neighbours 5 B at 1.76–1.78 Å, 1 Se at 1.98 Å
B ×2 at 0.6348 0.8190 0.6835; neighbours 3 Se at 1.90–1.99 Å
B ×2 at 0.6627 0.7585 0.1449; neighbours 3 Se at 1.90–1.99 Å
B ×2 at 0.0803 0.7430 0.7404; neighbours 3 Se at 1.89–1.99 Å
Se ×2 at 0.7189 0.7063 0.8000; neighbours 2 B at 1.97–1.98 Å, 3 Rb at 3.50–3.97 Å
Se ×2 at 0.7219 0.0214 0.7206; neighbours 2 B at 1.99 Å, 3 Rb at 3.55–3.67 Å
Se ×2 at 0.6467 0.9156 0.0505; neighbours 2 B at 1.97 Å, 2 Rb at 3.45–3.57 Å
Se ×2 at 0.8416 0.7166 0.1748; neighbours 2 B at 1.99 Å, 3 Rb at 3.56–3.77 Å
Se ×2 at 0.0984 0.7047 0.9227; neighbours 2 B at 1.99 Å, 3 Rb at 3.54–3.70 Å
Se ×2 at 0.0271 0.9025 0.6840; neighbours 2 B at 1.97 Å, 2 Rb at 3.46–3.55 Å
Se ×2 at 0.4748 0.7377 0.5411; neighbours 1 B at 1.90 Å, 6 Rb at 3.49–3.93 Å
Se ×2 at 0.5100 0.6475 0.2051; neighbours 1 B at 1.90 Å, 5 Rb at 3.40–3.74 Å
Se ×2 at 0.1059 0.6262 0.6196; neighbours 1 B at 1.89 Å, 6 Rb at 3.44–4.12 Å
Volume 529.4 Å³ per formula unit, formation energy -351 kcal/mol

---

V4O7F5
Space group P1 (No. 1), 16 atoms in the conventional cell
Cell: a = 5.132 Å, b = 5.255 Å, c = 8.995 Å, α = 74.42 °, β = 73.52 °, γ = 62.14 °
V ×1 at 0.7370 0.7941 0.7222; neighbours 4 O at 1.61–2.31 Å, 2 F at 1.90 Å
V ×1 at 0.4854 0.5481 0.4813; neighbours 4 O at 1.60–2.25 Å, 2 F at 1.95–1.97 Å
V ×1 at 0.2092 0.3040 0.2415; neighbours 3 O at 1.61–2.24 Å, 3 F at 1.86–2.06 Å
V ×1 at 0.9530 0.0263 0.9816; neighbours 3 O at 1.61–2.26 Å, 3 F at 1.88–2.08 Å
O ×1 at 0.8192 0.3447 0.8785; neighbours 2 V at 1.61–2.31 Å
O ×1 at 0.6906 0.1190 0.6363; neighbours 2 V at 1.61–2.25 Å
O ×1 at 0.8516 0.8286 0.9151; neighbours 2 V at 1.65–2.06 Å
O ×1 at 0.8626 0.3892 0.3429; neighbours 2 V at 1.66–1.92 Å
O ×1 at 0.3240 0.8506 0.3732; neighbours 2 V at 1.60–2.24 Å
O ×1 at 0.1966 0.6083 0.1361; neighbours 2 V at 1.61–2.26 Å
O ×1 at 0.6586 0.6688 0.5965; neighbours 2 V at 1.67–1.92 Å
F ×1 at 0.3493 0.3127 0.4166; neighbours 2 V at 1.93–1.95 Å
F ×1 at 0.3523 0.8884 0.8542; neighbours 2 V at 1.90–1.94 Å
F ×1 at 0.1604 0.5904 0.6660; neighbours 2 V at 1.90–1.97 Å
F ×1 at 0.1843 0.1370 0.0905; neighbours 2 V at 1.86–2.08 Å
F ×1 at 0.6659 0.0900 0.1676; neighbours 2 V at 1.88–2.06 Å
Volume 203.0 Å³ per formula unit, formation energy -948 kcal/mol

---

YHoAl2
Space group Fm-3m (No. 225), 16 atoms in the conventional cell
Cell: a = 7.128 Å
Y ×4 at 0.5000 0.5000 0.5000; neighbours 8 Al at 3.09 Å, 6 Ho at 3.56 Å
Ho ×4 at 0.5000 0.0000 0.5000; neighbours 8 Al at 3.09 Å, 6 Y at 3.56 Å
Al ×8 at 0.7500 0.7500 0.2500; neighbours 4 Ho at 3.09 Å, 4 Y at 3.09 Å
Volume 90.5 Å³ per formula unit, formation energy -43 kcal/mol

---

NaScTiSiS2O12
Space group Cc (No. 9), 216 atoms in the conventional cell
Cell: a = 15.034 Å, b = 8.672 Å, c = 22.099 Å, β = 90.78 °
Na ×4 at 0.0015 0.9786 0.5008; neighbours 6 O at 2.32–2.59 Å
Na ×4 at 0.1772 0.4831 0.8326; neighbours 6 O at 2.29–2.89 Å
Na ×4 at 0.3453 0.0079 0.1674; neighbours 6 O at 2.32–2.66 Å
Sc ×4 at 0.4989 0.5026 0.6433; neighbours 6 O at 1.93–2.16 Å
Sc ×4 at 0.1608 0.4964 0.9767; neighbours 6 O at 1.89–2.21 Å
Sc ×4 at 0.3340 0.9900 0.3110; neighbours 6 O at 1.92–2.15 Å
Ti ×4 at 0.0067 0.9808 0.3549; neighbours 6 O at 1.74–2.18 Å
Ti ×4 at 0.1546 0.4963 0.6879; neighbours 6 O at 1.74–2.17 Å
Ti ×4 at 0.3307 0.0073 0.0219; neighbours 6 O at 1.80–2.07 Å
Si ×4 at 0.0005 0.7040 0.2471; neighbours 4 O at 1.57–1.69 Å
Si ×4 at 0.0150 0.6422 0.5803; neighbours 4 O at 1.57–1.70 Å
Si ×4 at 0.1877 0.1498 0.9141; neighbours 4 O at 1.57–1.67 Å
S ×4 at 0.3535 0.6333 0.2493; neighbours 4 O at 1.45–1.47 Å
S ×4 at 0.1430 0.1529 0.2515; neighbours 4 O at 1.45–1.48 Å
S ×4 at 0.1731 0.2073 0.5843; neighbours 4 O at 1.44–1.48 Å
S ×4 at 0.3076 0.6475 0.5827; neighbours 4 O at 1.45–1.49 Å
S ×4 at 0.3373 0.7159 0.9178; neighbours 4 O at 1.45–1.48 Å
S ×4 at 0.4739 0.1661 0.9193; neighbours 4 O at 1.45–1.48 Å
O ×4 at 0.0126 0.8191 0.3081; neighbours 1 Si at 1.69 Å, 1 Ti at 1.74 Å
O ×4 at 0.4018 0.5818 0.3040; neighbours 1 S at 1.47 Å, 1 Ti at 2.12 Å
O ×4 at 0.0917 0.1187 0.3064; neighbours 1 S at 1.48 Å, 1 Ti at 2.06 Å
O ×4 at 0.4926 0.6921 0.6891; neighbours 1 Si at 1.57 Å, 1 Sc at 1.93 Å
O ×4 at 0.0973 0.9009 0.6973; neighbours 1 S at 1.45 Å, 1 Sc at 2.08 Å
O ×4 at 0.4030 0.3971 0.6945; neighbours 1 S at 1.45 Å, 1 Sc at 2.06 Å
O ×4 at 0.1809 0.2999 0.6402; neighbours 1 S at 1.48 Å, 1 Ti at 2.04 Å
O ×4 at 0.0690 0.5676 0.6418; neighbours 1 Si at 1.70 Å, 1 Ti at 1.74 Å
O ×4 at 0.2572 0.6038 0.6362; neighbours 1 S at 1.46 Å, 1 Ti at 2.15 Å
O ×4 at 0.1745 0.6972 0.0308; neighbours 1 S at 1.44 Å, 1 Sc at 2.12 Å
O ×4 at 0.2657 0.4023 0.0266; neighbours 1 S at 1.45 Å, 1 Sc at 2.08 Å
O ×4 at 0.0715 0.4041 0.0237; neighbours 1 Si at 1.57 Å, 1 Sc at 1.89 Å
O ×4 at 0.3460 0.8102 0.9734; neighbours 1 S at 1.48 Å, 1 Ti at 2.03 Å
O ×4 at 0.2410 0.0785 0.9748; neighbours 1 Si at 1.67 Å, 1 Ti at 1.80 Å
O ×4 at 0.4245 0.1167 0.9735; neighbours 1 S at 1.48 Å, 1 Ti at 2.02 Å
O ×4 at 0.3321 0.1895 0.3639; neighbours 1 S at 1.45 Å, 1 Sc at 2.09 Å
O ×4 at 0.4373 0.9053 0.3650; neighbours 1 S at 1.45 Å, 1 Sc at 2.08 Å
O ×4 at 0.2416 0.8919 0.3560; neighbours 1 Si at 1.57 Å, 1 Sc at 1.92 Å
O ×4 at 0.4180 0.3815 0.4153; neighbours 1 S at 1.48 Å, 1 Ti at 2.09 Å, 1 Na at 2.41 Å
O ×4 at 0.4678 0.6653 0.4159; neighbours 1 S at 1.47 Å, 1 Ti at 2.18 Å, 1 Na at 2.53 Å
O ×4 at 0.0908 0.9436 0.4115; neighbours 1 Si at 1.67 Å, 1 Ti at 1.80 Å, 1 Na at 2.42 Å
O ×4 at 0.0919 0.1142 0.5839; neighbours 1 S at 1.46 Å, 1 Sc at 2.16 Å, 1 Na at 2.56 Å
O ×4 at 0.0050 0.8233 0.5865; neighbours 1 Si at 1.58 Å, 1 Sc at 2.00 Å, 1 Na at 2.32 Å
O ×4 at 0.3973 0.5824 0.5839; neighbours 1 S at 1.46 Å, 1 Sc at 2.12 Å, 1 Na at 2.59 Å
O ×4 at 0.0959 0.3913 0.7449; neighbours 1 Si at 1.66 Å, 1 Ti at 1.80 Å, 1 Na at 2.41 Å
O ×4 at 0.1532 0.6773 0.7489; neighbours 1 S at 1.48 Å, 1 Ti at 2.07 Å, 1 Na at 2.52 Å
O ×4 at 0.2679 0.4483 0.7469; neighbours 1 S at 1.47 Å, 1 Ti at 2.17 Å, 1 Na at 2.37 Å
O ×4 at 0.2587 0.6180 0.9202; neighbours 1 S at 1.46 Å, 1 Sc at 2.21 Å, 1 Na at 2.56 Å
O ×4 at 0.1696 0.3302 0.9167; neighbours 1 Si at 1.59 Å, 1 Sc at 1.97 Å, 1 Na at 2.29 Å
O ×4 at 0.0675 0.6220 0.9243; neighbours 1 S at 1.46 Å, 1 Sc at 2.11 Å, 1 Na at 2.89 Å
O ×4 at 0.2512 0.8968 0.0839; neighbours 1 S at 1.48 Å, 1 Ti at 2.07 Å, 1 Na at 2.50 Å
O ×4 at 0.3149 0.1815 0.0828; neighbours 1 S at 1.49 Å, 1 Ti at 2.04 Å, 1 Na at 2.44 Å
O ×4 at 0.4190 0.9449 0.0771; neighbours 1 Si at 1.63 Å, 1 Ti at 1.87 Å, 1 Na at 2.36 Å
O ×4 at 0.4203 0.0883 0.2543; neighbours 1 Si at 1.58 Å, 1 Sc at 2.01 Å, 1 Na at 2.32 Å
O ×4 at 0.3384 0.8003 0.2512; neighbours 1 S at 1.47 Å, 1 Sc at 2.11 Å, 1 Na at 2.59 Å
O ×4 at 0.2314 0.0837 0.2535; neighbours 1 S at 1.46 Å, 1 Sc at 2.15 Å, 1 Na at 2.66 Å
Volume 240.1 Å³ per formula unit, formation energy -1048 kcal/mol

* * *

# Crystal structure (±0.05 eV per atom)

### K2InH2Cl5O
Space group Pnma (No. 62), 44 atoms in the conventional cell
Cell: a = 13.757 Å, b = 9.638 Å, c = 7.246 Å
K ×8 at 0.3506 0.9976 0.8661; neighbours 9 Cl at 3.24–3.71 Å
In ×4 at 0.3879 0.2500 0.3058; neighbours 1 O at 2.18 Å, 5 Cl at 2.46–2.50 Å
H ×8 at 0.4588 0.8314 0.4568; neighbours 1 O at 0.97 Å
Cl ×4 at 0.4960 0.2500 0.0281; neighbours 1 In at 2.50 Å, 4 K at 3.28–3.36 Å
Cl ×8 at 0.3952 0.9926 0.3049; neighbours 1 In at 2.48 Å, 3 K at 3.24–3.71 Å
Cl ×4 at 0.2869 0.2500 0.5893; neighbours 1 In at 2.48 Å, 4 K at 3.27–3.45 Å
Cl ×4 at 0.2577 0.7500 0.6079; neighbours 1 In at 2.46 Å, 4 K at 3.29–3.35 Å
O ×4 at 0.4818 0.7500 0.5233; neighbours 2 H at 0.97 Å, 1 In at 2.18 Å
Volume 240.2 Å³ per formula unit, formation energy -18.33 eV per formula unit